Relaxed crystal structures (calculated, from a machine-learned potential, ±0.7 kcal/mol per atom)

### Ga2S3
Space group Cc (No. 9), 20 atoms in the conventional cell
Cell: a = 11.090 Å, b = 6.386 Å, c = 7.017 Å, β = 121.16 °
Ga ×4 at 0.7974 0.0680 0.3811; neighbours 4 S at 2.20–2.32 Å
Ga ×4 at 0.9557 0.5976 0.3722; neighbours 4 S at 2.20–2.33 Å
S ×4 at 0.6596 0.9056 0.4958; neighbours 3 Ga at 2.31 Å
S ×4 at 0.8227 0.4169 0.4881; neighbours 3 Ga at 2.31–2.33 Å
S ×4 at 0.5036 0.5847 0.0137; neighbours 2 Ga at 2.20 Å
Volume 106.3 Å³ per formula unit, formation energy -100 kcal/mol

### Ga2S3
Space group Cc (No. 9), 20 atoms in the conventional cell
Cell: a = 6.349 Å, b = 11.120 Å, c = 6.329 Å, β = 108.79 °
Ga ×4 at 0.9357 0.0839 0.0030; neighbours 4 S at 2.20–2.32 Å
Ga ×4 at 0.4046 0.2454 0.9996; neighbours 4 S at 2.20–2.32 Å
S ×4 at 0.8013 0.5829 0.1397; neighbours 2 Ga at 2.20 Å
S ×4 at 0.2765 0.4198 0.1185; neighbours 3 Ga at 2.32 Å
S ×4 at 0.7902 0.2548 0.1142; neighbours 3 Ga at 2.31 Å
Volume 105.8 Å³ per formula unit, formation energy -100 kcal/mol

### GaS
Space group R-3m (No. 166), 12 atoms in the conventional cell
Cell: a = 3.586 Å, c = 23.168 Å
Ga ×6 at 0.0000 0.0000 0.9473; neighbours 3 S at 2.33 Å, 1 Ga at 2.44 Å
S ×6 at 0.3333 0.6667 0.9011; neighbours 3 Ga at 2.33 Å
Volume 43.0 Å³ per formula unit, formation energy -37 kcal/mol

### Sm4GaSbS9
Space group Aea2 (No. 41), 120 atoms in the conventional cell
Cell: a = 13.582 Å, b = 13.953 Å, c = 14.113 Å
Sm ×8 at 0.1854 0.1092 0.0177; neighbours 8 S at 2.72–3.71 Å
Sm ×8 at 0.3990 0.3280 0.0060; neighbours 8 S at 2.73–3.67 Å
Sm ×8 at 0.3183 0.3341 0.2899; neighbours 8 S at 2.72–3.58 Å
Sm ×8 at 0.1027 0.3889 0.0602; neighbours 9 S at 2.73–3.71 Å
Ga ×8 at 0.0919 0.6047 0.7805; neighbours 4 S at 2.28–2.32 Å
Sb ×8 at 0.3858 0.5776 0.7474; neighbours 4 S at 2.44–2.80 Å
S ×8 at 0.3992 0.0901 0.0747; neighbours 1 Sb at 2.45 Å, 4 Sm at 2.79–3.46 Å
S ×8 at 0.0804 0.4060 0.2589; neighbours 2 Sb at 2.44–2.66 Å, 3 Sm at 2.83–3.67 Å
S ×8 at 0.1988 0.5119 0.6935; neighbours 1 Ga at 2.30 Å, 1 Sb at 2.80 Å, 3 Sm at 2.83–3.71 Å
S ×8 at 0.1899 0.6973 0.8755; neighbours 1 Ga at 2.29 Å, 3 Sm at 2.85–2.90 Å
S ×4 at 0.5000 0.5000 0.3723; neighbours 2 Ga at 2.32 Å, 4 Sm at 3.37–3.58 Å
S ×8 at 0.4937 0.3054 0.1848; neighbours 1 Ga at 2.28 Å, 4 Sm at 2.83–3.71 Å
S ×8 at 0.4320 0.7472 0.9315; neighbours 4 Sm at 2.73–2.80 Å
S ×8 at 0.2494 0.4428 0.4379; neighbours 4 Sm at 2.72–2.75 Å
S ×4 at 0.5000 0.5000 0.9999; neighbours 4 Sm at 2.77–2.95 Å
S ×8 at 0.2454 0.2665 0.1229; neighbours 4 Sm at 2.72–2.79 Å
Volume 334.3 Å³ per formula unit, formation energy -625 kcal/mol

### Tb4GaSbS9
Space group Aea2 (No. 41), 120 atoms in the conventional cell
Cell: a = 13.445 Å, b = 13.779 Å, c = 13.975 Å
Tb ×8 at 0.3141 0.1095 0.9816; neighbours 8 S at 2.69–3.72 Å
Tb ×8 at 0.1013 0.3283 0.9914; neighbours 8 S at 2.71–3.67 Å
Tb ×8 at 0.1828 0.3341 0.7089; neighbours 8 S at 2.70–3.56 Å
Tb ×8 at 0.3973 0.3897 0.9406; neighbours 9 S at 2.69–3.68 Å
Ga ×8 at 0.4086 0.6051 0.2180; neighbours 4 S at 2.27–2.31 Å
Sb ×8 at 0.1135 0.5795 0.2511; neighbours 4 S at 2.44–2.82 Å
S ×8 at 0.1003 0.0906 0.9253; neighbours 1 Sb at 2.45 Å, 4 Tb at 2.75–3.40 Å
S ×8 at 0.4187 0.4053 0.7421; neighbours 2 Sb at 2.44–2.63 Å, 3 Tb at 2.80–3.67 Å
S ×8 at 0.3025 0.5112 0.3069; neighbours 1 Ga at 2.29 Å, 3 Tb at 2.80–3.68 Å, 1 Sb at 2.82 Å
S ×8 at 0.3096 0.6989 0.1224; neighbours 1 Ga at 2.29 Å, 3 Tb at 2.80–2.86 Å
S ×4 at 0.0000 0.5000 0.6241; neighbours 2 Ga at 2.31 Å, 4 Tb at 3.29–3.56 Å
S ×8 at 0.0096 0.3046 0.8130; neighbours 1 Ga at 2.27 Å, 4 Tb at 2.78–3.72 Å
S ×8 at 0.0676 0.7467 0.0668; neighbours 4 Tb at 2.69–2.79 Å
S ×8 at 0.2515 0.4429 0.5615; neighbours 4 Tb at 2.69–2.72 Å
S ×4 at 0.0000 0.5000 0.9997; neighbours 4 Tb at 2.73–2.93 Å
S ×8 at 0.2558 0.2667 0.8761; neighbours 4 Tb at 2.70–2.76 Å
Volume 323.6 Å³ per formula unit, formation energy -626 kcal/mol

### ZnScGaS4
Space group P3m1 (No. 156), 7 atoms in the conventional cell
Cell: a = 3.774 Å, c = 12.199 Å
Sc ×1 at 0.3333 0.6667 0.7918; neighbours 4 S at 2.34–2.44 Å
Zn ×1 at 0.0000 0.0000 0.4910; neighbours 6 S at 2.50–2.55 Å
Ga ×1 at 0.6667 0.3333 0.2111; neighbours 4 S at 2.19–2.37 Å
S ×1 at 0.6667 0.3333 0.8817; neighbours 3 Sc at 2.44 Å
S ×1 at 0.3333 0.6667 0.1336; neighbours 3 Ga at 2.37 Å
S ×1 at 0.6667 0.3333 0.3907; neighbours 1 Ga at 2.19 Å, 3 Zn at 2.50 Å
S ×1 at 0.3333 0.6667 0.6001; neighbours 1 Sc at 2.34 Å, 3 Zn at 2.55 Å
Volume 150.4 Å³ per formula unit, formation energy -188 kcal/mol

* * *

Relaxed crystal structures (±3 kJ/mol per atom)

### Sm9Ga5S21
Space group R3 (No. 146), 210 atoms in the conventional cell
Cell: a = 16.947 Å, c = 18.076 Å
Sm ×9; neighbours 8 S at 2.79–3.64 Å
Sm ×9; neighbours 8 S at 2.76–3.27 Å
Sm ×9; neighbours 7 S at 2.78–2.96 Å
Sm ×9; neighbours 8 S at 2.76–3.75 Å
Sm ×9; neighbours 8 S at 2.77–3.26 Å
Sm ×9; neighbours 8 S at 2.79–3.71 Å
Ga ×9; neighbours 4 S at 2.23–2.29 Å
Ga ×9; neighbours 4 S at 2.23–2.28 Å
Ga ×3; neighbours 6 S at 2.46–2.49 Å
Ga ×3; neighbours 6 S at 2.28–2.83 Å
Ga ×3; neighbours 3 S at 2.28 Å
Ga ×3; neighbours 6 S at 2.45–2.50 Å
S ×9; neighbours 1 Ga at 2.27 Å, 3 Sm at 2.80–3.01 Å
S ×9; neighbours 1 Ga at 2.26 Å, 3 Sm at 2.79–2.98 Å
S ×9; neighbours 1 Ga at 2.29 Å, 3 Sm at 2.76–2.90 Å
S ×9; neighbours 1 Ga at 2.27 Å, 3 Sm at 2.77–3.00 Å
S ×9; neighbours 1 Ga at 2.26 Å, 3 Sm at 2.82–2.96 Å
S ×9; neighbours 1 Ga at 2.28 Å, 3 Sm at 2.76–2.96 Å
S ×9; neighbours 1 Ga at 2.23 Å, 3 Sm at 2.78–2.82 Å
S ×9; neighbours 1 Ga at 2.23 Å, 3 Sm at 2.78–2.83 Å
S ×9; neighbours 1 Ga at 2.45 Å, 4 Sm at 2.81–3.27 Å
S ×9; neighbours 1 Ga at 2.49 Å, 3 Sm at 2.80–2.85 Å
S ×9; neighbours 1 Ga at 2.28 Å, 4 Sm at 2.82–3.64 Å
S ×9; neighbours 2 Ga at 2.50–2.83 Å, 4 Sm at 2.81–3.71 Å
S ×9; neighbours 1 Ga at 2.28 Å, 4 Sm at 2.83–3.75 Å
S ×9; neighbours 1 Ga at 2.46 Å, 4 Sm at 2.79–3.26 Å
Volume 749.3 Å³ per formula unit, formation energy -6252 kJ/mol

### Ga2Sn2S5
Space group Pna2_1 (No. 33), 36 atoms in the conventional cell
Cell: a = 12.348 Å, b = 6.189 Å, c = 10.877 Å
Ga ×4; neighbours 4 S at 2.26–2.30 Å
Ga ×4; neighbours 4 S at 2.24–2.30 Å
Sn ×4; neighbours 4 S at 2.63–3.12 Å
Sn ×4; neighbours 5 S at 2.63–3.31 Å
S ×4; neighbours 2 Ga at 2.28 Å, 1 Sn at 2.66 Å
S ×4; neighbours 2 Ga at 2.24–2.26 Å, 1 Sn at 3.15 Å
S ×4; neighbours 1 Ga at 2.30 Å, 3 Sn at 2.63–3.31 Å
S ×4; neighbours 1 Ga at 2.30 Å, 3 Sn at 2.63–3.12 Å
S ×4; neighbours 2 Ga at 2.29 Å, 1 Sn at 2.72 Å
Volume 207.8 Å³ per formula unit, formation energy -629 kJ/mol

### SrGa2S4
Space group Fddd (No. 70), 224 atoms in the conventional cell
Cell: a = 12.179 Å, b = 20.417 Å, c = 20.760 Å
Sr ×16; neighbours 8 S at 3.08–3.11 Å
Sr ×8; neighbours 8 S at 3.08–3.10 Å
Sr ×8; neighbours 8 S at 3.09 Å
Ga ×32; neighbours 4 S at 2.24–2.30 Å
Ga ×32; neighbours 4 S at 2.24–2.30 Å
S ×32; neighbours 2 Ga at 2.24–2.30 Å, 2 Sr at 3.08 Å
S ×32; neighbours 2 Ga at 2.24–2.30 Å, 2 Sr at 3.08 Å
S ×32; neighbours 2 Ga at 2.29 Å, 2 Sr at 3.08–3.10 Å
S ×32; neighbours 2 Ga at 2.29 Å, 2 Sr at 3.10 Å
Volume 161.3 Å³ per formula unit, formation energy -961 kJ/mol

### SrGa2S4
Space group Cccm (No. 66), 28 atoms in the conventional cell
Cell: a = 5.998 Å, b = 10.361 Å, c = 10.419 Å
Sr ×4; neighbours 8 S at 3.08–3.12 Å
Ga ×8; neighbours 4 S at 2.26–2.32 Å
S ×8; neighbours 2 Ga at 2.26–2.32 Å, 2 Sr at 3.08 Å
S ×8; neighbours 2 Ga at 2.29 Å, 2 Sr at 3.12 Å
Volume 161.9 Å³ per formula unit, formation energy -951 kJ/mol

### Sr2Ga2S5
Space group Pbca (No. 61), 72 atoms in the conventional cell
Cell: a = 11.109 Å, b = 12.438 Å, c = 11.961 Å
Sr ×8; neighbours 8 S at 2.96–3.56 Å
Sr ×8; neighbours 8 S at 2.93–3.63 Å
Ga ×8; neighbours 4 S at 2.22–2.33 Å
Ga ×8; neighbours 4 S at 2.24–2.33 Å
S ×8; neighbours 2 Ga at 2.28 Å, 3 Sr at 3.16–3.63 Å
S ×8; neighbours 1 Ga at 2.24 Å, 4 Sr at 2.93–3.14 Å
S ×8; neighbours 2 Ga at 2.28 Å, 2 Sr at 3.05–3.23 Å
S ×8; neighbours 1 Ga at 2.22 Å, 4 Sr at 2.96–3.13 Å
S ×8; neighbours 2 Ga at 2.33 Å, 3 Sr at 2.96–3.18 Å
Volume 206.6 Å³ per formula unit, formation energy -1436 kJ/mol

### Tb9Ga5S21
Space group R3 (No. 146), 210 atoms in the conventional cell
Cell: a = 16.673 Å, c = 18.124 Å
Tb ×9; neighbours 8 S at 2.75–3.71 Å
Tb ×9; neighbours 8 S at 2.73–3.34 Å
Tb ×9; neighbours 8 S at 2.73–3.68 Å
Tb ×9; neighbours 7 S at 2.72–3.03 Å
Tb ×9; neighbours 8 S at 2.74–3.34 Å
Tb ×9; neighbours 7 S at 2.74–2.90 Å
Ga ×9; neighbours 4 S at 2.23–2.28 Å
Ga ×9; neighbours 4 S at 2.23–2.28 Å
Ga ×3; neighbours 6 S at 2.45–2.48 Å
Ga ×3; neighbours 6 S at 2.28–2.81 Å
Ga ×3; neighbours 6 S at 2.28–2.82 Å
Ga ×3; neighbours 6 S at 2.44–2.48 Å
S ×9; neighbours 1 Ga at 2.26 Å, 3 Tb at 2.77–3.03 Å
S ×9; neighbours 1 Ga at 2.26 Å, 3 Tb at 2.76–2.98 Å
S ×9; neighbours 1 Ga at 2.28 Å, 3 Tb at 2.73–2.90 Å
S ×9; neighbours 1 Ga at 2.26 Å, 3 Tb at 2.74–3.00 Å
S ×9; neighbours 1 Ga at 2.26 Å, 3 Tb at 2.80–2.96 Å
S ×9; neighbours 1 Ga at 2.28 Å, 4 Tb at 2.72–3.68 Å
S ×9; neighbours 1 Ga at 2.23 Å, 3 Tb at 2.73–2.77 Å
S ×9; neighbours 1 Ga at 2.23 Å, 3 Tb at 2.73–2.78 Å
S ×9; neighbours 1 Ga at 2.44 Å, 4 Tb at 2.76–3.34 Å
S ×9; neighbours 2 Ga at 2.48–2.82 Å, 3 Tb at 2.77–2.84 Å
S ×9; neighbours 1 Ga at 2.28 Å, 4 Tb at 2.78–3.71 Å
S ×9; neighbours 2 Ga at 2.48–2.81 Å, 3 Tb at 2.77–2.84 Å
S ×9; neighbours 1 Ga at 2.28 Å, 3 Tb at 2.79–2.89 Å
S ×9; neighbours 1 Ga at 2.45 Å, 4 Tb at 2.75–3.34 Å
Volume 727.2 Å³ per formula unit, formation energy -6226 kJ/mol

### Ga2TeS2
Space group I4_1md (No. 109), 20 atoms in the conventional cell
Cell: a = 7.054 Å, c = 10.109 Å
Ga ×8; neighbours 3 S at 2.29–2.34 Å, 1 Te at 2.55 Å
Te ×4; neighbours 2 Ga at 2.55 Å
S ×8; neighbours 3 Ga at 2.29–2.34 Å
Volume 125.8 Å³ per formula unit, formation energy -351 kJ/mol

### GaTi4S8
Space group F-43m (No. 216), 52 atoms in the conventional cell
Cell: a = 9.886 Å
Ti ×16; neighbours 6 S at 2.38–2.54 Å
Ga ×4; neighbours 4 S at 2.28 Å
S ×16; neighbours 3 Ti at 2.38 Å
S ×16; neighbours 1 Ga at 2.28 Å, 3 Ti at 2.54 Å
Volume 241.5 Å³ per formula unit, formation energy -1774 kJ/mol